## Relaxed crystal structures (computed, from a machine-learned potential, ±3 kJ/mol per atom)

Bi4Ti3O12
Space group Cc (No. 9), 76 atoms in the conventional cell
Cell: a = 32.669 Å, b = 5.378 Å, c = 5.429 Å, β = 90.05 °
Ti ×4 at 0.2491 0.7514 0.4820
Ti ×4 at 0.1211 0.7499 0.4723
Ti ×4 at 0.3789 0.2493 0.9733
Bi ×4 at 0.0393 0.2552 0.5418
Bi ×4 at 0.4620 0.7519 0.0342
Bi ×4 at 0.3170 0.2532 0.5252
Bi ×4 at 0.1829 0.2460 0.5236
O ×4 at 0.2403 0.4752 0.2239
O ×4 at 0.4320 0.2119 0.9692
O ×4 at 0.1251 0.9474 0.1539
O ×4 at 0.1894 0.1802 0.9309
O ×4 at 0.0000 0.4991 0.2574
O ×4 at 0.3079 0.6889 0.4327
O ×4 at 0.1376 0.5288 0.7330
O ×4 at 0.0675 0.2928 0.9630
O ×4 at 0.3615 0.9816 0.7275
O ×4 at 0.2559 0.9647 0.1671
O ×4 at 0.3728 0.4587 0.6691
O ×4 at 0.0001 0.9985 0.2622
Volume 238.5 Å³ per formula unit, formation energy −4060 kJ/mol

Bi12TiO20
Space group I23 (No. 197), 66 atoms in the conventional cell
Cell: a = 10.114 Å
Ti ×2 at 0.5000 0.5000 0.5000
Bi ×24 at 0.3241 0.8190 0.4847
O ×8 at 0.1041 0.8959 0.1041
O ×8 at 0.3073 0.6927 0.3073
O ×24 at 0.8659 0.2505 0.5133
Volume 517.2 Å³ per formula unit, formation energy −4440 kJ/mol
Same arrangement of atoms: Bi12RuO20, AlBi12O20, NiBi12O20, Bi12GeO20

Bi4Ti3O12
Space group P1 (No. 1), 19 atoms in the conventional cell
Cell: a = 3.837 Å, b = 3.909 Å, c = 16.533 Å, α = 96.69 °, β = 96.39 °, γ = 90.77 °
Ti ×1 at 0.4919 0.4938 0.9987
Ti ×1 at 0.6275 0.6378 0.2585
Ti ×1 at 0.3578 0.3516 0.7448
Bi ×1 at 0.2728 0.1415 0.4296
Bi ×1 at 0.8798 0.6926 0.5834
Bi ×1 at 0.1391 0.0150 0.1364
Bi ×1 at 0.9364 0.8351 0.8684
O ×1 at 0.4154 0.5158 0.8780
O ×1 at 0.5835 0.1429 0.2330
O ×1 at 0.8636 0.4222 0.7671
O ×1 at 0.3505 0.9016 0.7599
O ×1 at 0.9740 0.5636 0.9893
O ×1 at 0.4703 0.0441 0.0011
O ×1 at 0.7830 0.2163 0.5023
O ×1 at 0.2879 0.3359 0.6347
O ×1 at 0.5133 0.6130 0.1164
O ×1 at 0.2792 0.7109 0.5014
O ×1 at 0.6720 0.7017 0.3643
O ×1 at 0.1021 0.6647 0.2328
Volume 244.7 Å³ per formula unit, formation energy −4040 kJ/mol